Relaxed crystal structure (computed, ±0.03 eV/atom)

### ZnSmPO
Space group R-3m (No. 166), 24 atoms in the conventional cell
Cell: a = 3.928 Å, c = 30.555 Å
Sm ×6; neighbours 4 O at 2.31–2.34 Å, 3 P at 3.02 Å, 3 Zn at 3.56 Å
Zn ×6; neighbours 4 P at 2.39–2.55 Å, 3 Zn at 2.90 Å, 3 Sm at 3.56 Å
P ×6; neighbours 4 Zn at 2.39–2.55 Å, 3 Sm at 3.02 Å
O ×6; neighbours 4 Sm at 2.31–2.34 Å
Volume 68.0 Å³ per formula unit, formation energy -2.061 eV/atom